Crystal structures (computed, machine-learned potential, ±6 kJ/mol per atom)

AgH12C4N5S2O3
Space group C2/c (No. 15), 216 atoms in the conventional cell
Cell: a = 19.079 Å, b = 6.334 Å, c = 18.203 Å, β = 91.10 °
Ag ×4 at 0.5000 0.3360 0.7500
Ag ×4 at 0.5000 0.8347 0.7500
H ×8 at 0.1610 0.6656 0.9252
H ×8 at 0.1221 0.3715 0.9725
H ×8 at 0.1066 0.8243 0.8705
H ×8 at 0.1683 0.1444 0.5841
H ×8 at 0.1997 0.8264 0.6256
H ×8 at 0.1108 0.3012 0.6347
H ×8 at 0.4798 0.7487 0.9745
H ×8 at 0.0171 0.1253 0.8973
H ×8 at 0.0552 0.0855 0.9857
H ×8 at 0.1432 0.6143 0.7433
H ×8 at 0.2136 0.7610 0.7825
H ×8 at 0.2292 0.5835 0.7090
C ×8 at 0.0634 0.5482 0.9039
C ×8 at 0.0290 0.1995 0.9502
C ×8 at 0.1444 0.0330 0.6852
C ×8 at 0.1922 0.6956 0.7314
S ×8 at 0.4826 0.0879 0.8608
S ×8 at 0.1069 0.0893 0.7689
N ×8 at 0.0764 0.3754 0.9424
N ×8 at 0.1128 0.6955 0.9025
N ×8 at 0.1820 0.8592 0.6766
N ×8 at 0.1381 0.1660 0.6290
N ×8 at 0.2462 0.5237 0.5236
O ×8 at 0.1876 0.5666 0.5501
O ×8 at 0.2481 0.4538 0.4585
O ×8 at 0.3008 0.5500 0.5598
Volume 274.9 Å³ per formula unit, formation energy -577 kJ/mol

CaThRh2
Space group Fm-3m (No. 225), 16 atoms in the conventional cell
Cell: a = 6.928 Å
Ca ×4 at 0.5000 0.5000 0.5000
Th ×4 at 0.0000 0.0000 0.0000
Rh ×8 at 0.2500 0.2500 0.7500
Volume 83.1 Å³ per formula unit, formation energy -216 kJ/mol

NaCd2Tl
Space group I4/mmm (No. 139), 8 atoms in the conventional cell
Cell: a = 4.565 Å, c = 9.012 Å
Na ×2 at 0.0000 0.0000 0.0000
Tl ×2 at 0.5000 0.5000 0.0000
Cd ×4 at 0.0000 0.5000 0.7500
Volume 93.9 Å³ per formula unit, formation energy -17 kJ/mol

Rb2MoSO4
Space group R-3m (No. 166), 48 atoms in the conventional cell
Cell: a = 6.020 Å, c = 34.588 Å
Rb ×6 at 0.6667 0.3333 0.9795
Rb ×6 at 0.0000 0.0000 0.7758
Mo ×6 at 0.0000 0.0000 0.9395
S ×6 at 0.0000 0.0000 0.8746
O ×18 at 0.6829 0.8414 0.9562
O ×6 at 0.6667 0.3333 0.8853
Volume 180.9 Å³ per formula unit, formation energy -1057 kJ/mol

Crystal structures (±1.2 kcal/mol per atom)

### Sm2Cu4Sn5
Space group I4mm (No. 107), 22 atoms in the conventional cell
Cell: a = 4.372 Å, c = 24.664 Å
Sm ×2 at 0.0000 0.0000 0.0023; neighbours 12 Cu at 3.14–3.31 Å, 5 Sn at 3.40–3.67 Å, 4 Sm at 4.37 Å
Sm ×2 at 0.5000 0.5000 0.1853; neighbours 5 Cu at 3.15–3.34 Å, 8 Sn at 3.21–3.22 Å, 4 Sm at 4.37 Å
Cu ×2 at 0.5000 0.5000 0.0500; neighbours 5 Cu at 2.34–2.43 Å, 5 Sm at 3.31–3.34 Å
Cu ×4 at 0.0000 0.5000 0.0935; neighbours 6 Cu at 2.43–3.09 Å, 2 Sn at 2.61 Å, 4 Sm at 3.14 Å
Cu ×2 at 0.0000 0.0000 0.4552; neighbours 1 Cu at 2.34 Å, 4 Sn at 2.62 Å, 4 Sm at 3.30 Å
Sn ×4 at 0.0000 0.5000 0.2813; neighbours 5 Sn at 2.85–3.09 Å, 2 Sm at 3.22 Å
Sn ×4 at 0.5000 0.0000 0.3968; neighbours 2 Cu at 2.62 Å, 5 Sn at 2.85–3.09 Å, 2 Sm at 3.40 Å
Sn ×2 at 0.0000 0.0000 0.1510; neighbours 4 Cu at 2.61 Å, 5 Sm at 3.21–3.67 Å
Volume 235.7 Å³ per formula unit, formation energy -82 kcal/mol
Same arrangement of atoms: Pr2Cu4Sn5, Nd2Cu4Sn5, Dy2Cu4Sn5

### SmCl3O12
Space group P6_3/m (No. 176), 32 atoms in the conventional cell
Cell: a = 9.158 Å, c = 5.754 Å
Sm ×2 at 0.6667 0.3333 0.2500; neighbours 9 O at 2.42–2.48 Å, 3 Cl at 3.70 Å
Cl ×6 at 0.7093 0.6152 0.7500; neighbours 4 O at 1.40–1.45 Å, 1 Sm at 3.70 Å
O ×6 at 0.8064 0.7913 0.7500; neighbours 1 Cl at 1.40 Å
O ×6 at 0.4699 0.4451 0.2500; neighbours 1 Cl at 1.45 Å, 1 Sm at 2.48 Å
O ×12 at 0.7475 0.5462 0.5477; neighbours 1 Cl at 1.45 Å, 1 Sm at 2.42 Å
Volume 208.9 Å³ per formula unit, formation energy -223 kcal/mol
Same arrangement of atoms: HoCl3O12

### MgSi2
Space group P1 (No. 1), 12 atoms in the conventional cell
Cell: a = 3.729 Å, b = 5.541 Å, c = 11.794 Å, α = 103.06 °, β = 90.50 °, γ = 109.10 °
Mg ×1 at 0.9659 0.3631 0.1389; neighbours 7 Si at 2.68–3.04 Å, 2 Mg at 3.14–3.20 Å
Mg ×1 at 0.9992 0.6260 0.8687; neighbours 8 Si at 2.71–3.13 Å
Mg ×1 at 0.6282 0.8791 0.6634; neighbours 7 Si at 2.64–3.03 Å
Mg ×1 at 0.3618 0.1681 0.3183; neighbours 9 Si at 2.69–3.06 Å, 2 Mg at 3.14–3.20 Å
Si ×1 at 0.2886 0.1857 0.8180; neighbours 3 Si at 2.35–2.39 Å, 5 Mg at 2.80–3.13 Å
Si ×1 at 0.6654 0.7680 0.1884; neighbours 3 Si at 2.38–2.48 Å, 4 Mg at 2.77–2.95 Å
Si ×1 at 0.6905 0.8311 0.4038; neighbours 4 Si at 2.35–2.48 Å, 3 Mg at 2.89–3.03 Å
Si ×1 at 0.4664 0.3753 0.6571; neighbours 3 Si at 2.36–2.38 Å, 3 Mg at 2.64–3.02 Å
Si ×1 at 0.2351 0.9094 0.0919; neighbours 2 Si at 2.38–2.40 Å, 5 Mg at 2.69–3.04 Å
Si ×1 at 0.7309 0.0730 0.9198; neighbours 2 Si at 2.35–2.39 Å, 5 Mg at 2.68–3.10 Å
Si ×1 at 0.9145 0.2678 0.5301; neighbours 4 Si at 2.36–2.41 Å, 3 Mg at 2.88–3.06 Å
Si ×1 at 0.0535 0.5535 0.4018; neighbours 3 Si at 2.35–2.37 Å, 3 Mg at 2.74–3.02 Å
Volume 55.9 Å³ per formula unit, formation energy 10 kcal/mol